## Bond lengths by coordination number (computed)

bond   neighbours  average length, median (Å)  average length, middle 80% (Å)  crystals  example
Cr–Te  6           2.71                        2.70–2.77                       23        CrGeTe3
Mn–Te  6           2.92                        2.90–2.94                       15        MnTe2
Co–Te  6           2.54                        2.54–2.59                       7         CoTe2
Ni–Te  6           2.58                        2.56–2.63                       8         CoNiTe4

---

## Lowest-energy products of mixtures of solids, 0 K

5 CrTe3 + 5 Cs2Te ⟶ 3 Cs2Te3 + 3 CsTe + CsCr5Te8
Formation energies (kJ/mol): CrTe3 -88.9; Cs2Te -354.6; Cs2Te3 -436.7; CsTe -210.0; CsCr5Te8 -677.0.
ΔE = 3×(-436.7) + 3×(-210.0) + 1×(-677.0) − 5×(-88.9) − 5×(-354.6) ≈ -400 ± 100 kJ/mol

2 SrO + Tl2O3 ⟶ Tl2Sr2O5
Formation energies (kJ/mol): SrO -593; Tl2O3 -409; Tl2Sr2O5 -1658.
ΔE = 1×(-1658) − 2×(-593) − 1×(-409) = -63 ± 14 kJ/mol

MnF2 + Ga: no products of lower energy found

UF6 + RhF3: no products of lower energy found

Y2Se3 + NiSe: no products of lower energy found

Ho2Se3 + Pu ⟶ 2 HoSe + PuSe
Formation energies (kJ/mol): Ho2Se3 -1037.88; Pu 0.00; HoSe -390.43; PuSe -369.61.
ΔE = 2×(-390.43) + 1×(-369.61) − 1×(-1037.88) − 1×(0.00) ≈ -113 ± 20 kJ/mol

2 XeF2 + Ti ⟶ 2 Xe + TiF4
Formation energies (kJ/mol): XeF2 -151.6; Ti 0.0; Xe 0.0; TiF4 -1672.3.
ΔE = 2×(0.0) + 1×(-1672.3) − 2×(-151.6) − 1×(0.0) ≈ -1369 ± 13 kJ/mol

TaF5 + Pd: no products of lower energy found

---

CrTe3 + EuTe: no products of lower energy found
MnSe + Ir: no products of lower energy found
ZrTe2 + Ce -> CeTe + ZrTe   -2.54 ± 0.15 eV
3 OsBr4 + 4 Ho -> 3 Os + 4 HoBr3   -30.73 ± 0.4 eV

---

## Polymorphs of TiCr2Te4 (±5 kJ/mol)

a) C2/m, 168.9 Å³ per formula unit, energy above the lowest 0.1 kJ/mol; a = 14.168 Å, b = 3.902 Å, c = 6.963 Å, β = 118.7 °
   Ti (0.000, 0.000, 0.500): 6 Te at 2.76–2.79 Å, 2 Cr at 3.20 Å, 2 Ti at 3.90 Å
   Cr (0.257, 0.000, 0.774): 6 Te at 2.70–2.81 Å, 1 Ti at 3.20 Å
   Te (0.121, 0.000, 0.951): 3 Cr at 2.70–2.74 Å, 1 Ti at 2.76 Å
   Te (0.368, 0.000, 0.534): 3 Cr at 2.78–2.81 Å, 2 Ti at 2.79 Å
b) Cm, 166.5 Å³ per formula unit, energy above the lowest 0.0 kJ/mol; a = 14.190 Å, b = 3.859 Å, c = 6.821 Å, β = 116.9 °
   Ti (0.754, 0.000, 0.790): 6 Te at 2.70–2.89 Å, 3 Cr at 3.22–3.53 Å, 2 Ti at 3.86 Å
   Cr (0.501, 0.000, 0.501): 6 Te at 2.75–2.79 Å, 1 Ti at 3.22 Å, 1 Cr at 3.26 Å
   Cr (0.745, 0.500, 0.214): 6 Te at 2.72–2.81 Å, 1 Cr at 3.26 Å, 2 Ti at 3.53 Å
   Te (0.865, 0.000, 0.526): 4 Cr at 2.78–2.81 Å, 1 Ti at 2.89 Å
   Te (0.612, 0.000, 0.953): 1 Ti at 2.70 Å, 3 Cr at 2.72–2.75 Å
   Te (0.888, 0.500, 0.050): 2 Ti at 2.73 Å, 2 Cr at 2.73–2.76 Å
   Te (0.635, 0.500, 0.466): 3 Cr at 2.79 Å, 2 Ti at 2.84 Å